# Isostructural Be2Z, Z = Cr, Mo and W, P6_3/mmc (No. 194) (calculated, ±0.05 eV/atom)

| compound | a (Å) | c (Å) | Z–Be distance (Å) | energy of formation (eV/atom) |
| --- | --- | --- | --- | --- |
| Be2Cr | 4.230 | 6.918 | 2.47 | -0.200 |
| Be2Mo | 4.434 | 7.276 | 2.60 | -0.300 |
| Be2W | 4.436 | 7.292 | 2.60 | -0.281 |

# Isostructural Be2GPt, G = Ru, Rh, Pd, Ag and Cd, Fm-3m (No. 225)

compound: Be2RuPt, Be2RhPt, Be2PdPt, Be2AgPt, Be2CdPt
a (Å): 5.569, 5.552, 5.608, 5.731, 5.839
G–Be distance (Å): 2.41, 2.40, 2.43, 2.48, 2.53
formation energy (eV/atom): -0.488, -0.774, -0.703, -0.273, -0.201

# Isostructural Be2J2GeO7, J = Pr, Sm, Gd, Dy and Ho, P-42_1m (No. 113) (±0.03 eV/atom)

| compound | a (Å) | c (Å) | formation energy (eV/atom) |
| --- | --- | --- | --- |
| Be2Pr2GeO7 | 7.567 | 4.878 | -3.216 |
| Be2Sm2GeO7 | 7.485 | 4.824 | -3.222 |
| Be2Gd2GeO7 | 7.436 | 4.803 | -3.232 |
| Be2Dy2GeO7 | 7.393 | 4.765 | -3.251 |
| Be2Ho2GeO7 | 7.367 | 4.756 | -3.260 |

# Isostructural Be2E2SiO7, E = Nd, Eu, Dy and Ho, P-42_1m (No. 113) (±0.03 eV per atom)

- Be2Nd2SiO7: a 7.428 Å, c 4.834 Å, volume per formula unit 133.3 Å³, E–O distance 2.32 Å, formation energy from the elements -42.25 eV per formula unit
- Be2Eu2SiO7: a 7.351 Å, c 4.789 Å, volume per formula unit 129.4 Å³, E–O distance 2.29 Å, formation energy from the elements -40.59 eV per formula unit
- Be2Dy2SiO7: a 7.284 Å, c 4.736 Å, volume per formula unit 125.6 Å³, E–O distance 2.25 Å, formation energy from the elements -42.72 eV per formula unit
- Be2Ho2SiO7: a 7.259 Å, c 4.725 Å, volume per formula unit 124.5 Å³, E–O distance 2.24 Å, formation energy from the elements -42.84 eV per formula unit

# Isostructural Be2Q2GeO7, Q = La, Er, Tm and Lu, P-42_1m (No. 113) (±0.7 kcal/mol per atom)

compound    a (Å)  c (Å)  Q–O distance (Å)  formation energy (kcal/mol)
Be2La2GeO7  7.650  4.939  2.40              -892
Be2Er2GeO7  7.348  4.744  2.23              -904
Be2Tm2GeO7  7.327  4.734  2.22              -902
Be2Lu2GeO7  7.281  4.725  2.20              -898

# Isostructural Be2RhM, M = Ni, Pd and Pt, Fm-3m (No. 225) (±5 kJ/mol per atom)

| compound | a (Å) | volume per formula unit (Å³) | formation energy from the elements (kJ/mol) |
| --- | --- | --- | --- |
| Be2RhNi | 5.361 | 38.5 | -229 |
| Be2RhPd | 5.540 | 42.5 | -259 |
| Be2RhPt | 5.552 | 42.8 | -299 |